Crystal structures (computed, ±1.2 kcal/mol per atom)

Na2MnCPO7
Space group P1 (No. 1), 48 atoms in the conventional cell
Cell: a = 8.152 Å, b = 8.249 Å, c = 8.933 Å, α = 89.32 °, β = 89.38 °, γ = 78.60 °
Na ×1 at 0.6133 0.3849 0.7830; neighbours 7 O at 2.21–3.04 Å
Na ×1 at 0.3587 0.1417 0.7800; neighbours 6 O at 2.21–2.89 Å
Na ×1 at 0.8479 0.6298 0.7446; neighbours 7 O at 2.22–3.01 Å
Na ×1 at 0.1207 0.8912 0.7504; neighbours 7 O at 2.21–2.88 Å
Na ×1 at 0.8627 0.1108 0.2486; neighbours 7 O at 2.19–2.88 Å
Na ×1 at 0.1458 0.3611 0.2356; neighbours 7 O at 2.24–2.80 Å
Na ×1 at 0.4019 0.6147 0.2214; neighbours 6 O at 2.22–2.74 Å
Na ×1 at 0.9484 0.7498 0.0803; neighbours 7 O at 2.33–2.88 Å
Mn ×1 at 0.2617 0.4934 0.6467; neighbours 6 O at 1.90–2.29 Å
Mn ×1 at 0.7582 0.9918 0.6436; neighbours 6 O at 1.89–2.26 Å
Mn ×1 at 0.7429 0.5129 0.3529; neighbours 6 O at 1.92–2.29 Å
Mn ×1 at 0.2466 0.0099 0.3480; neighbours 6 O at 1.90–2.17 Å
P ×1 at 0.9763 0.2742 0.5697; neighbours 4 O at 1.52–1.56 Å
P ×1 at 0.4745 0.7735 0.5688; neighbours 4 O at 1.51–1.56 Å
P ×1 at 0.5237 0.2333 0.4348; neighbours 4 O at 1.52–1.56 Å
P ×1 at 0.0338 0.7209 0.4224; neighbours 4 O at 1.52–1.56 Å
C ×1 at 0.7382 0.0108 0.9237; neighbours 3 O at 1.23–1.34 Å
C ×1 at 0.2143 0.5318 0.9249; neighbours 3 O at 1.25–1.31 Å
C ×1 at 0.7811 0.4715 0.0756; neighbours 3 O at 1.25–1.32 Å
C ×1 at 0.2708 0.9783 0.0760; neighbours 3 O at 1.24–1.33 Å
O ×1 at 0.7828 0.4803 0.9361; neighbours 1 C at 1.25 Å, 2 Na at 2.21 Å
O ×1 at 0.2576 0.9758 0.9375; neighbours 1 C at 1.24 Å, 2 Na at 2.21 Å
O ×1 at 0.3254 0.4231 0.8524; neighbours 1 C at 1.31 Å, 1 Mn at 1.96 Å, 2 Na at 2.38 Å
O ×1 at 0.8392 0.9039 0.8358; neighbours 1 C at 1.34 Å, 1 Mn at 1.93 Å, 3 Na at 2.39–2.59 Å
O ×1 at 0.6313 0.1158 0.8503; neighbours 1 C at 1.28 Å, 1 Mn at 2.26 Å, 2 Na at 2.27 Å
O ×1 at 0.1108 0.6289 0.8415; neighbours 1 C at 1.28 Å, 1 Mn at 2.29 Å, 3 Na at 2.32–2.60 Å
O ×1 at 0.9163 0.1413 0.6658; neighbours 1 P at 1.54 Å, 1 Mn at 1.96 Å, 2 Na at 2.50–3.04 Å
O ×1 at 0.4110 0.6463 0.6713; neighbours 1 P at 1.55 Å, 1 Mn at 1.93 Å, 2 Na at 2.64–2.88 Å
O ×1 at 0.1123 0.3355 0.6584; neighbours 1 P at 1.54 Å, 1 Mn at 1.95 Å, 2 Na at 2.55–3.01 Å
O ×1 at 0.6059 0.8381 0.6602; neighbours 1 P at 1.53 Å, 1 Mn at 1.95 Å, 1 Na at 2.46 Å
O ×1 at 0.8274 0.4238 0.5465; neighbours 1 P at 1.56 Å, 1 Mn at 1.95 Å, 2 Na at 2.50–2.78 Å
O ×1 at 0.4622 0.2995 0.5888; neighbours 1 P at 1.53 Å, 1 Mn at 2.11 Å, 2 Na at 2.33–2.38 Å
O ×1 at 0.9552 0.7905 0.5684; neighbours 1 P at 1.52 Å, 1 Mn at 2.18 Å, 2 Na at 2.32–2.38 Å
O ×1 at 0.3233 0.9190 0.5404; neighbours 1 P at 1.56 Å, 1 Mn at 1.93 Å, 2 Na at 2.52–2.89 Å
O ×1 at 0.6738 0.0868 0.4589; neighbours 1 P at 1.56 Å, 1 Mn at 1.89 Å, 1 Na at 2.45 Å
O ×1 at 0.0408 0.2042 0.4191; neighbours 1 P at 1.52 Å, 1 Mn at 2.17 Å, 2 Na at 2.34–2.35 Å
O ×1 at 0.5453 0.6986 0.4231; neighbours 1 P at 1.51 Å, 1 Mn at 2.09 Å, 1 Na at 2.34 Å
O ×1 at 0.1897 0.5818 0.4551; neighbours 1 P at 1.56 Å, 1 Mn at 1.90 Å, 2 Na at 2.74–2.76 Å
O ×1 at 0.3844 0.1796 0.3476; neighbours 1 P at 1.52 Å, 1 Mn at 1.96 Å, 1 Na at 2.42 Å
O ×1 at 0.5848 0.3644 0.3377; neighbours 1 P at 1.53 Å, 1 Mn at 1.95 Å, 2 Na at 2.52–2.88 Å
O ×1 at 0.9164 0.6422 0.3263; neighbours 1 P at 1.53 Å, 1 Mn at 1.94 Å, 2 Na at 2.39–2.80 Å
O ×1 at 0.0864 0.8545 0.3227; neighbours 1 P at 1.53 Å, 1 Mn at 2.02 Å, 2 Na at 2.59–2.68 Å
O ×1 at 0.8773 0.3655 0.1561; neighbours 1 C at 1.27 Å, 2 Na at 2.27–2.30 Å, 1 Mn at 2.29 Å
O ×1 at 0.3734 0.8800 0.1570; neighbours 1 C at 1.27 Å, 1 Mn at 2.17 Å, 1 Na at 2.22 Å
O ×1 at 0.1679 0.0915 0.1562; neighbours 1 C at 1.33 Å, 1 Mn at 1.90 Å, 2 Na at 2.32–2.59 Å
O ×1 at 0.6777 0.5842 0.1534; neighbours 1 C at 1.32 Å, 1 Mn at 1.92 Å, 2 Na at 2.29–2.88 Å
O ×1 at 0.7566 0.9993 0.0607; neighbours 1 C at 1.23 Å, 2 Na at 2.19–2.33 Å
O ×1 at 0.2110 0.5395 0.0650; neighbours 1 C at 1.25 Å, 3 Na at 2.24–2.48 Å
Volume 147.2 Å³ per formula unit, formation energy -605 kcal/mol

Mn2Si4O11
Space group P-1 (No. 2), 34 atoms in the conventional cell
Cell: a = 7.052 Å, b = 7.433 Å, c = 8.298 Å, α = 97.68 °, β = 103.86 °, γ = 110.09 °
Mn ×2 at 0.1354 0.3729 0.6086; neighbours 6 O at 1.80–2.63 Å
Mn ×2 at 0.6473 0.3724 0.6087; neighbours 5 O at 1.79–2.26 Å
Si ×2 at 0.7717 0.6220 0.9798; neighbours 4 O at 1.59–1.63 Å
Si ×2 at 0.0585 0.7997 0.7885; neighbours 4 O at 1.59–1.66 Å
Si ×2 at 0.4869 0.7960 0.7949; neighbours 4 O at 1.59–1.65 Å
Si ×2 at 0.2187 0.0169 0.3894; neighbours 4 O at 1.61–1.63 Å
O ×2 at 0.1919 0.4255 0.8368; neighbours 1 Si at 1.59 Å, 1 Mn at 1.80 Å
O ×2 at 0.6171 0.7424 0.9531; neighbours 2 Si at 1.59–1.63 Å
O ×2 at 0.6789 0.4214 0.8325; neighbours 1 Si at 1.61 Å, 1 Mn at 1.79 Å
O ×2 at 0.9900 0.7677 0.9554; neighbours 2 Si at 1.59–1.63 Å
O ×2 at 0.3072 0.8581 0.8382; neighbours 2 Si at 1.59 Å
O ×2 at 0.6325 0.9752 0.7322; neighbours 2 Si at 1.61 Å
O ×2 at 0.3852 0.6058 0.6279; neighbours 1 Si at 1.65 Å, 2 Mn at 1.95 Å
O ×2 at 0.3447 0.2112 0.5482; neighbours 1 Si at 1.63 Å, 2 Mn at 1.95–2.30 Å
O ×2 at 0.8431 0.1966 0.5637; neighbours 1 Si at 1.62 Å, 2 Mn at 1.94–2.26 Å
O ×2 at 0.0027 0.9711 0.7116; neighbours 2 Si at 1.62 Å
O ×2 at 0.9211 0.5982 0.6304; neighbours 1 Si at 1.66 Å, 3 Mn at 1.98–2.63 Å
Volume 192.7 Å³ per formula unit, formation energy -1084 kcal/mol

MgHoSe3
Space group R-3 (No. 148), 30 atoms in the conventional cell
Cell: a = 7.014 Å, c = 17.921 Å
Ho ×6 at 0.6667 0.3333 0.6805; neighbours 6 Se at 2.78–2.83 Å
Mg ×6 at 0.3333 0.6667 0.8190; neighbours 6 Se at 2.64–2.79 Å
Se ×18 at 0.6537 0.6788 0.9147; neighbours 2 Mg at 2.64–2.79 Å, 2 Ho at 2.78–2.83 Å
Volume 127.3 Å³ per formula unit, formation energy -165 kcal/mol
Same arrangement of atoms: CoNiO3, MgCeSe3, MgTbS3, MgSmSe3

LiIrGa2
Space group Fm-3m (No. 225), 16 atoms in the conventional cell
Cell: a = 6.009 Å
Li ×4 at 0.0000 0.0000 0.0000; neighbours 8 Ga at 2.60 Å, 6 Ir at 3.00 Å
Ga ×8 at 0.2500 0.2500 0.2500; neighbours 4 Ir at 2.60 Å, 4 Li at 2.60 Å, 6 Ga at 3.00 Å
Ir ×4 at 0.0000 0.0000 0.5000; neighbours 8 Ga at 2.60 Å, 6 Li at 3.00 Å
Volume 54.2 Å³ per formula unit, formation energy -48 kcal/mol
Same arrangement of atoms: MgTm2Tc, LiAg2Sn, Hf2NiCu, MgZrAu2